Relaxed crystal structures (computed, ±5 kJ/mol per atom)

### AuTl3
Space group Pm-3m (No. 221), 4 atoms in the conventional cell
Cell: a = 4.582 Å
Tl ×3 at 0.0000 0.5000 0.5000; neighbours 8 Tl at 3.24 Å, 4 Au at 3.24 Å
Au ×1 at 0.0000 0.0000 0.0000; neighbours 12 Tl at 3.24 Å
Volume 96.2 Å³ per formula unit, formation energy 45 kJ/mol
Same arrangement of atoms: Cs3Yb, Sm3Dy, Rb3Sr, KLa3

### YAu2Tl
Space group F-43m (No. 216), 16 atoms in the conventional cell
Cell: a = 6.893 Å
Y ×4 at 0.7500 0.2500 0.2500; neighbours 10 Au at 2.98–3.45 Å, 4 Tl at 2.98 Å
Tl ×4 at 0.0000 0.5000 0.0000; neighbours 10 Au at 2.98–3.45 Å, 4 Y at 2.98 Å
Au ×4 at 0.2500 0.2500 0.2500; neighbours 4 Au at 2.98 Å, 4 Tl at 2.98 Å, 6 Y at 3.45 Å
Au ×4 at 0.5000 0.0000 0.5000; neighbours 4 Au at 2.98 Å, 4 Y at 2.98 Å, 6 Tl at 3.45 Å
Volume 81.9 Å³ per formula unit, formation energy −178 kJ/mol
Same arrangement of atoms: KBa2Re, TaTcPb2, Tc2AlPb, Li2AgGa

### TmAu
Space group Pm-3m (No. 221), 2 atoms in the conventional cell
Cell: a = 3.506 Å
Tm ×1 at 0.0000 0.0000 0.0000; neighbours 8 Au at 3.04 Å, 6 Tm at 3.51 Å
Au ×1 at 0.5000 0.5000 0.5000; neighbours 8 Tm at 3.04 Å
Volume 43.1 Å³ per formula unit, formation energy −166 kJ/mol
Same arrangement of atoms: RbAu, LuZn, CoSi, YbAu

### V3Au
Space group Pm-3m (No. 221), 4 atoms in the conventional cell
Cell: a = 3.867 Å
V ×3 at 0.5000 0.5000 0.0000; neighbours 8 V at 2.73 Å, 4 Au at 2.73 Å
Au ×1 at 0.0000 0.0000 0.0000; neighbours 12 V at 2.73 Å
Volume 57.8 Å³ per formula unit, formation energy −11 kJ/mol
Same arrangement of atoms: SrYb3, In3Bi, Sr3Zn, CuTl3

### WAu3
Space group I4/mmm (No. 139), 8 atoms in the conventional cell
Cell: a = 4.178 Å, c = 7.518 Å
W ×2 at 0.0000 0.0000 0.0000; neighbours 12 Au at 2.81–2.95 Å
Au ×4 at 0.5000 0.0000 0.7500; neighbours 4 W at 2.81 Å, 8 Au at 2.81–2.95 Å
Au ×2 at 0.5000 0.5000 0.0000; neighbours 8 Au at 2.81 Å, 4 W at 2.95 Å
Volume 65.6 Å³ per formula unit, formation energy 188 kJ/mol
Same arrangement of atoms: Ir3Pb, Rb3Ti, Na3Hg

### YAu
Space group Cmcm (No. 63), 8 atoms in the conventional cell
Cell: a = 3.702 Å, b = 10.855 Å, c = 4.605 Å
Y ×4 at 0.0000 0.6396 0.7500; neighbours 7 Au at 2.99–3.06 Å, 10 Y at 3.70–4.61 Å
Au ×4 at 0.0000 0.9146 0.7500; neighbours 2 Au at 2.96 Å, 7 Y at 2.99–3.06 Å
Volume 46.3 Å³ per formula unit, formation energy −170 kJ/mol